# Relaxed crystal structures (computed, ±0.05 eV per atom)

### Lu5Sn3
Space group P6_3/mcm (No. 193), 16 atoms in the conventional cell
Cell: a = 8.672 Å, c = 6.308 Å
Lu ×4 at 0.6667 0.3333 0.5000; neighbours 6 Sn at 3.09 Å, 8 Lu at 3.15–3.73 Å
Lu ×6 at 0.7628 0.7628 0.2500; neighbours 5 Sn at 2.99–3.44 Å, 10 Lu at 3.56–3.77 Å
Sn ×6 at 0.3954 0.3954 0.2500; neighbours 9 Lu at 2.99–3.44 Å
Volume 205.4 Å³ per formula unit, formation energy -6.49 eV per formula unit

---

### Lu3Sn
Space group I4/mmm (No. 139), 8 atoms in the conventional cell
Cell: a = 4.506 Å, c = 10.255 Å
Lu ×4 at 0.5000 0.0000 0.7500; neighbours 12 Lu at 3.19–4.51 Å, 4 Sn at 3.41 Å
Lu ×2 at 0.0000 0.0000 0.5000; neighbours 4 Sn at 3.19 Å, 12 Lu at 3.41–4.51 Å
Sn ×2 at 0.0000 0.0000 0.0000; neighbours 12 Lu at 3.19–3.41 Å
Volume 104.1 Å³ per formula unit, formation energy -1.73 eV per formula unit

---

# Relaxed crystal structure (±1.2 kcal/mol per atom)

LuZnSn
Space group P6_3/mmc (No. 194), 12 atoms in the conventional cell
Cell: a = 4.397 Å, c = 15.442 Å
Lu ×2 at 0.0000 0.0000 0.7500; neighbours 6 Zn at 2.89 Å, 6 Sn at 3.31 Å, 8 Lu at 3.86–4.40 Å
Lu ×2 at 0.0000 0.0000 0.5000; neighbours 6 Sn at 3.08 Å, 6 Zn at 3.55 Å, 8 Lu at 3.86–4.40 Å
Zn ×4 at 0.6667 0.3333 0.6610; neighbours 3 Sn at 2.65 Å, 1 Zn at 2.75 Å, 6 Lu at 2.89–3.55 Å
Sn ×4 at 0.6667 0.3333 0.1125; neighbours 3 Zn at 2.65 Å, 6 Lu at 3.08–3.31 Å
Volume 64.6 Å³ per formula unit, formation energy -40 kcal/mol
Same arrangement of atoms: TbZnSn, YZnSn, CeAuSb, ErZnSn